Polymorphs of Na3Al2P3O12 (computed, ±13 kJ/mol)

a) Ia-3d, 191.9 Å³ per formula unit, relative energy 18.7 kJ/mol
   Na: 8 O at 2.29–2.46 Å
   Al: 6 O at 1.91 Å
   P: 4 O at 1.54 Å
   O: 1 P at 1.54 Å, 1 Al at 1.91 Å, 2 Na at 2.29–2.46 Å
b) Cc, 217.7 Å³ per formula unit, relative energy 0.0 kJ/mol
   Na: 6 to 8 O at 2.26–2.82 Å
   Al: 6 O at 1.82–1.99 Å
   P: 4 O at 1.51–1.55 Å
   O: 1 P at 1.51–1.55 Å, 1 Al at 1.82–1.99 Å, 0 to 3 Na at 2.26–2.82 Å

---

Polymorphs of Na3AlF6 (±7 meV/atom)

a) P2_1/c, 114.4 Å³ per formula unit, relative energy 0 meV/atom; a = 5.346 Å, b = 5.562 Å, c = 9.344 Å, β = 124.6 °
   Na (0.771, 0.443, 0.754): 8 F at 2.26–2.83 Å
   Na (0.000, 0.500, 0.500): 6 F at 2.21–2.27 Å
   Al (0.500, 0.500, 0.000): 6 F at 1.80 Å
   F (0.731, 0.769, 0.067): 1 Al at 1.81 Å, 4 Na at 2.27–2.83 Å
   F (0.178, 0.675, 0.952): 1 Al at 1.80 Å, 4 Na at 2.21–2.68 Å
   F (0.390, 0.951, 0.281): 1 Al at 1.80 Å, 3 Na at 2.26–2.31 Å
b) Immm, 122.1 Å³ per formula unit, relative energy 70 meV/atom; a = 5.422 Å, b = 5.711 Å, c = 7.889 Å
   Na (0.500, 0.000, 0.784): 8 F at 2.55–2.89 Å
   Na (0.000, 0.000, 0.500): 6 F at 2.15 Å
   Al (0.500, 0.500, 0.500): 6 F at 1.79 Å
   F (0.737, 0.282, 0.500): 1 Al at 1.79 Å, 3 Na at 2.15–2.55 Å
   F (0.000, 0.000, 0.773): 1 Al at 1.79 Å, 5 Na at 2.15–2.89 Å
c) Fm-3m, 120.6 Å³ per formula unit, relative energy 71 meV/atom; a = 7.843 Å
   Na (0.250, 0.750, 0.250): 12 F at 2.78 Å
   Na (0.000, 0.000, 0.000): 6 F at 2.13 Å
   Al (0.000, 0.000, 0.500): 6 F at 1.79 Å
   F (0.500, 0.000, 0.228): 1 Al at 1.79 Å, 5 Na at 2.13–2.78 Å
d) R-3, 117.4 Å³ per formula unit, relative energy 11 meV/atom; a = 5.520 Å, c = 13.340 Å
   Na (0.333, 0.667, 0.667): 6 F at 2.24 Å
   Na (0.000, 0.000, 0.270): 6 F at 2.24–2.49 Å
   Al (0.000, 0.000, 0.500): 6 F at 1.80 Å
   F (0.242, 0.959, 0.579): 1 Al at 1.80 Å, 3 Na at 2.24–2.49 Å

---

Polymorphs of Na3AlInP3O12 (±3 kcal/mol)

a) P1, 234.9 Å³ per formula unit, relative energy 0.5 kcal/mol; a = 8.689 Å, b = 8.715 Å, c = 12.412 Å, α = 89.7 °, β = 89.8 °, γ = 89.6 °
   Na: 6 to 9 O at 2.25–3.03 Å
   Al: 6 O at 1.81–2.05 Å
   In: 6 O at 2.00–2.22 Å
   P: 4 O at 1.50–1.55 Å
   O: 1 P at 1.50–1.55 Å, 0 to 1 In at 2.00–2.22 Å, 1 to 3 Na at 2.25–3.03 Å, 0 to 1 Al at 1.81–2.05 Å

b) P1, 235.3 Å³ per formula unit, relative energy 0.0 kcal/mol; a = 8.683 Å, b = 8.704 Å, c = 21.544 Å, α = 89.7 °, β = 89.8 °, γ = 60.1 °
   Na: 6 to 9 O at 2.28–3.04 Å
   Al: 6 O at 1.80–2.02 Å
   In: 6 O at 2.01–2.25 Å
   P: 4 O at 1.50–1.56 Å
   O: 1 P at 1.50–1.56 Å, 0 to 1 In at 2.01–2.25 Å, 1 to 3 Na at 2.28–3.04 Å, 0 to 1 Al at 1.80–2.02 Å

---

Polymorphs of Na3AlN2 (±0.9 kcal/mol)

a) P2_1/c, 100.5 Å³ per formula unit, energy above the lowest 22.6 kcal/mol
   Na: 2 N at 2.32 Å
   Na: 4 N at 2.42–2.64 Å
   Na: 4 N at 2.44–2.66 Å
   Al: 2 N at 1.74 Å
   N: 1 Al at 1.74 Å, 5 Na at 2.34–2.61 Å
   N: 1 Al at 1.74 Å, 5 Na at 2.32–2.66 Å

b) Ia-3, 73.3 Å³ per formula unit, energy above the lowest 0.0 kcal/mol
   Na: 4 N at 2.30–2.70 Å
   Al: 4 N at 1.93–2.04 Å
   N: 2 Al at 1.93 Å, 6 Na at 2.45 Å
   N: 2 Al at 2.04 Å, 6 Na at 2.30–2.70 Å

---

Polymorphs of Na3AlSiGeP2O12 (±13 kJ/mol)

1) Cc, 221.9 Å³ per formula unit, energy above the lowest 8.7 kJ/mol; a = 14.676 Å, b = 8.525 Å, c = 8.660 Å, β = 125.0 °
   Na: 6 to 8 O at 2.24–2.93 Å
   Al: 6 O at 1.76–2.12 Å
   Si: 4 O at 1.58–1.66 Å
   Ge: 6 O at 1.82–2.01 Å
   P: 4 O at 1.51–1.56 Å
   O: 0 to 1 Si at 1.58–1.66 Å, 0 to 1 Al at 1.76–2.12 Å, 0 to 3 Na at 2.24–2.93 Å, 0 to 1 P at 1.51–1.56 Å, 0 to 1 Ge at 1.82–2.01 Å
2) Cc, 220.2 Å³ per formula unit, energy above the lowest 0.0 kJ/mol; a = 14.737 Å, b = 8.482 Å, c = 21.139 Å, β = 90.4 °
   Na: 6 to 8 O at 2.25–3.02 Å
   Al: 6 O at 1.80–2.05 Å
   Si: 4 O at 1.58–1.67 Å
   Ge: 6 O at 1.79–2.05 Å
   P: 4 O at 1.49–1.56 Å
   O: 0 to 1 P at 1.49–1.56 Å, 0 to 1 Al at 1.80–2.05 Å, 1 to 3 Na at 2.25–3.02 Å, 0 to 1 Si at 1.58–1.67 Å, 0 to 1 Ge at 1.79–2.05 Å

---

Polymorphs of Na3AlSiTe4 (±7 meV/atom)

a) P1, 267.0 Å³ per formula unit, relative energy 0 meV/atom; a = 4.785 Å, b = 7.438 Å, c = 7.894 Å, α = 80.0 °, β = 82.4 °, γ = 75.8 °
   Na: 6 Te at 3.10–3.55 Å, 0 to 1 Na at 4.11 Å
   Al: 1 Si at 2.43 Å, 3 Te at 2.53–2.66 Å
   Si: 1 Al at 2.43 Å, 3 Te at 2.47–2.58 Å
   Te: 0 to 1 Si at 2.47–2.58 Å, 0 to 1 Al at 2.53–2.66 Å, 4 to 5 Na at 3.10–3.55 Å
b) P1, 277.9 Å³ per formula unit, relative energy 151 meV/atom; a = 4.202 Å, b = 8.025 Å, c = 8.675 Å, α = 102.2 °, β = 102.9 °, γ = 91.3 °
   Na: 5 Te at 2.99–3.76 Å, 1 to 3 Na at 3.41–3.85 Å, 0 to 2 Al at 3.45–3.47 Å
   Al: 4 Te at 2.57–2.69 Å, 2 Na at 3.45–3.47 Å
   Si: 3 Te at 2.59–2.79 Å
   Te: 0 to 2 Al at 2.57–2.69 Å, 2 to 5 Na at 2.99–3.76 Å, 0 to 2 Si at 2.59–2.79 Å